## Mixtures of solids and their lowest-energy products at 0 K (calculated)

BaBr2 + TlBr: no products of lower energy found
3 ZnI2 + 2 Dy → 3 Zn + 2 DyI3   -123 ± 5 kcal/mol
Tl2O3 + Tm2O3: no products of lower energy found

* * *

RhF3 + Y -> Rh + YF3   -1100 ± 10 kJ/mol
In2S3 + 3 Be -> 2 In + 3 BeS   -415 ± 30 kJ/mol

* * *

3 TcS2 + 4 Cr -> 3 Tc + 2 Cr2S3   −2.97 ± 0.4 eV
Sm2Te3 + 3 Eu -> 2 Sm + 3 EuTe   −3.60 ± 0.3 eV
ErI3 + NdI3: no products of lower energy found
EuCl2 + Tl: no products of lower energy found
DyCl3 + LuCl3: no products of lower energy found
3 FeF2 + 2 Sm -> 3 Fe + 2 SmF3   −12.89 ± 0.2 eV